Relaxed crystal structures (calculated, machine-learned potential, ±3 kJ/mol per atom)

### Sr5La3Mn4W4O24
Space group P1 (No. 1), 40 atoms in the conventional cell
Cell: a = 8.025 Å, b = 8.066 Å, c = 9.744 Å, α = 113.99 °, β = 113.92 °, γ = 90.79 °
Sr ×1 at 0.6103 0.6513 0.2541
Sr ×1 at 0.8980 0.3620 0.7481
Sr ×1 at 0.1118 0.1405 0.2485
Sr ×1 at 0.1015 0.6454 0.2521
Sr ×1 at 0.4005 0.8583 0.7504
La ×1 at 0.5895 0.1362 0.2474
La ×1 at 0.8948 0.8455 0.7482
La ×1 at 0.3869 0.3474 0.7445
Mn ×1 at 0.7489 0.7481 0.9992
Mn ×1 at 0.9999 0.4966 0.4958
Mn ×1 at 0.2489 0.2549 0.0008
Mn ×1 at 0.5020 0.9967 0.5019
W ×1 at 0.9988 0.9999 0.4992
W ×1 at 0.7532 0.2518 0.0016
W ×1 at 0.4972 0.4991 0.4991
W ×1 at 0.2510 0.7488 0.9997
O ×1 at 0.9441 0.7442 0.4738
O ×1 at 0.0034 0.3076 0.0412
O ×1 at 0.7334 0.5021 0.0439
O ×1 at 0.1596 0.6726 0.7622
O ×1 at 0.7555 0.4907 0.5444
O ×1 at 0.9225 0.9099 0.2660
O ×1 at 0.5689 0.5836 0.7431
O ×1 at 0.7353 0.0254 0.4552
O ×1 at 0.4475 0.2368 0.4589
O ×1 at 0.5136 0.8149 0.0404
O ×1 at 0.2315 0.0091 0.0331
O ×1 at 0.6584 0.1834 0.7669
O ×1 at 0.3354 0.8261 0.2323
O ×1 at 0.7717 0.9963 0.9551
O ×1 at 0.4970 0.1949 0.9607
O ×1 at 0.5668 0.7647 0.5479
O ×1 at 0.2637 0.9926 0.5476
O ×1 at 0.4315 0.4015 0.2569
O ×1 at 0.0641 0.0879 0.7362
O ×1 at 0.2471 0.5144 0.4563
O ×1 at 0.8324 0.3107 0.2352
O ×1 at 0.2736 0.4865 0.9533
O ×1 at 0.9859 0.6984 0.9574
O ×1 at 0.0639 0.2632 0.5414
Volume 514.6 Å³ per formula unit, formation energy -10986 kJ/mol

### Sr3LaMn2W2O12
Space group P1 (No. 1), 20 atoms in the conventional cell
Cell: a = 5.643 Å, b = 5.673 Å, c = 8.009 Å, α = 89.91 °, β = 89.89 °, γ = 89.45 °
Sr ×1 at 0.9899 0.0382 0.7514
Sr ×1 at 0.5009 0.5284 0.7536
Sr ×1 at 0.0081 0.9627 0.2487
La ×1 at 0.4987 0.4604 0.2441
Mn ×1 at 0.0007 0.5000 0.5022
Mn ×1 at 0.4992 0.9958 0.9984
W ×1 at 0.9973 0.5004 0.9986
W ×1 at 0.5021 0.9987 0.5015
O ×1 at 0.2329 0.2028 0.4595
O ×1 at 0.7184 0.2956 0.9706
O ×1 at 0.7743 0.8053 0.5330
O ×1 at 0.2851 0.6996 0.0424
O ×1 at 0.6912 0.2759 0.5308
O ×1 at 0.2040 0.2355 0.0438
O ×1 at 0.3113 0.7237 0.4575
O ×1 at 0.8055 0.7737 0.9650
O ×1 at 0.0652 0.4838 0.7584
O ×1 at 0.5684 0.0189 0.2632
O ×1 at 0.9180 0.5150 0.2442
O ×1 at 0.4290 0.9855 0.7331
Volume 256.4 Å³ per formula unit, formation energy -5478 kJ/mol

### SrLaMnWO6
Space group Cm (No. 8), 20 atoms in the conventional cell
Cell: a = 9.755 Å, b = 5.685 Å, c = 5.747 Å, β = 125.99 °
Sr ×2 at 0.7497 0.5000 0.7387
La ×2 at 0.7510 0.0000 0.2713
Mn ×2 at 0.4989 0.5000 1.0000
W ×2 at 0.4993 0.0000 0.4975
O ×4 at 0.5519 0.7626 0.3039
O ×4 at 0.4493 0.7499 0.6844
O ×2 at 0.2667 0.0000 0.1856
O ×2 at 0.2326 0.5000 0.8293
Volume 128.9 Å³ per formula unit, formation energy -2741 kJ/mol

### LaMn3Ti4O12
Space group Im-3 (No. 204), 40 atoms in the conventional cell
Cell: a = 7.552 Å
La ×2 at 0.0000 0.0000 0.0000
Ti ×8 at 0.2500 0.2500 0.2500
Mn ×6 at 0.5000 0.0000 0.5000
O ×24 at 0.0000 0.1905 0.2941
Volume 215.3 Å³ per formula unit, formation energy -5811 kJ/mol

### LaMn3V4O12
Space group C2/m (No. 12), 40 atoms in the conventional cell
Cell: a = 10.596 Å, b = 7.390 Å, c = 7.404 Å, β = 134.21 °
La ×2 at 0.5000 0.5000 0.5000
Mn ×2 at 0.5000 0.0000 0.5000
Mn ×2 at 0.5000 0.5000 0.0000
Mn ×2 at 0.0000 0.5000 0.0000
V ×4 at 0.7500 0.7500 0.5000
V ×4 at 0.2500 0.2500 0.0000
O ×8 at 0.0030 0.6902 0.6844
O ×4 at 0.1802 0.0000 0.9713
O ×4 at 0.3132 0.5000 0.6047
O ×8 at 0.7962 0.3085 0.8024
Volume 207.8 Å³ per formula unit, formation energy -4974 kJ/mol

### ZnLa2MnO6
Space group R-3 (No. 148), 30 atoms in the conventional cell
Cell: a = 5.540 Å, c = 13.183 Å
La ×6 at 0.0000 0.0000 0.2493
Mn ×3 at 0.3333 0.6667 0.6667
Zn ×3 at 0.0000 0.0000 0.5000
O ×18 at 0.6499 0.7606 0.5854
Volume 116.8 Å³ per formula unit, formation energy -2808 kJ/mol